Relaxed crystal structure (calculated, ±0.03 eV per atom)

Li4MnP2O9
Space group Pbca (No. 61), 128 atoms in the conventional cell
Cell: a = 6.613 Å, b = 14.234 Å, c = 13.995 Å
Li ×8 at 0.2335 0.5027 0.4991; neighbours 4 O at 2.03–2.19 Å
Li ×8 at 0.7514 0.5385 0.2523; neighbours 4 O at 1.98–2.05 Å
Li ×8 at 0.0012 0.6242 0.8788; neighbours 5 O at 1.94–2.16 Å
Li ×8 at 0.9640 0.6991 0.4403; neighbours 4 O at 2.01–2.35 Å
Mn ×8 at 0.2509 0.7460 0.2496; neighbours 6 O at 1.81–1.92 Å
P ×8 at 0.4988 0.6238 0.3981; neighbours 4 O at 1.51–1.56 Å
P ×8 at 0.4987 0.6050 0.8643; neighbours 4 O at 1.51–1.55 Å
O ×8 at 0.5017 0.5170 0.4089; neighbours 1 P at 1.53 Å, 3 Li at 2.05–2.19 Å
O ×8 at 0.9969 0.5160 0.6950; neighbours 1 P at 1.51 Å, 2 Li at 1.98 Å
O ×8 at 0.4957 0.5881 0.9720; neighbours 1 P at 1.53 Å, 3 Li at 2.01–2.03 Å
O ×8 at 0.3123 0.6459 0.3348; neighbours 1 P at 1.55 Å, 1 Mn at 1.90 Å, 1 Li at 2.00 Å
O ×8 at 0.6953 0.6492 0.3424; neighbours 1 P at 1.56 Å, 1 Mn at 1.92 Å, 2 Li at 2.05–2.35 Å
O ×8 at 0.4907 0.6752 0.4924; neighbours 1 P at 1.51 Å, 2 Li at 1.94–2.03 Å
O ×8 at 0.6941 0.6610 0.8429; neighbours 1 P at 1.55 Å, 1 Mn at 1.89 Å, 1 Li at 2.16 Å
O ×8 at 0.3061 0.6633 0.8432; neighbours 1 P at 1.55 Å, 1 Mn at 1.87 Å, 1 Li at 2.15 Å
O ×8 at 0.0004 0.7498 0.3033; neighbours 2 Mn at 1.81 Å, 2 Li at 2.06–2.08 Å
Volume 164.7 Å³ per formula unit, formation energy -39.26 eV per formula unit

* * *

Relaxed crystal structures (±5 kJ/mol per atom)

### NdPtAl
Space group Pnma (No. 62), 12 atoms in the conventional cell
Cell: a = 7.076 Å, b = 4.435 Å, c = 7.767 Å
Nd ×4 at 0.4723 0.7500 0.1828
Al ×4 at 0.8545 0.7500 0.9329
Pt ×4 at 0.7196 0.7500 0.6116
Volume 60.9 Å³ per formula unit, formation energy -317 kJ/mol

---

### MnCoSb
Space group P4/nmm (No. 129), 6 atoms in the conventional cell, origin choice 2
Cell: a = 4.081 Å, c = 6.006 Å
Mn ×2 at 0.2500 0.2500 0.2648
Co ×2 at 0.2500 0.7500 0.0000
Sb ×2 at 0.2500 0.2500 0.7324
Volume 50.0 Å³ per formula unit, formation energy -56 kJ/mol

---

### Na2TbO3
Space group P-1 (No. 2), 96 atoms in the conventional cell
Cell: a = 7.342 Å, b = 7.529 Å, c = 23.410 Å, α = 94.46 °, β = 91.82 °, γ = 93.29 °
Na ×2 at 0.6453 0.2317 0.1221
Na ×2 at 0.6868 0.8709 0.1871
Na ×2 at 0.9356 0.3747 0.4378
Na ×2 at 0.7575 0.4930 0.2428
Na ×2 at 0.0549 0.8425 0.2718
Na ×2 at 0.1821 0.8808 0.6893
Na ×1 at 0.0000 0.0000 0.5000
Na ×2 at 0.2857 0.3222 0.5152
Na ×2 at 0.5508 0.8345 0.7539
Na ×2 at 0.9613 0.5734 0.1253
Na ×1 at 0.5000 0.0000 0.0000
Na ×2 at 0.8341 0.3168 0.9967
Na ×2 at 0.1953 0.0809 0.3807
Na ×2 at 0.5882 0.4040 0.3586
Na ×2 at 0.8952 0.9637 0.0552
Na ×2 at 0.6694 0.0714 0.8828
Na ×2 at 0.8862 0.7406 0.3756
Tb ×2 at 0.4906 0.7966 0.3109
Tb ×2 at 0.7142 0.3069 0.5599
Tb ×2 at 0.9674 0.8201 0.8110
Tb ×2 at 0.2244 0.2812 0.0604
Tb ×2 at 0.4212 0.3703 0.9371
Tb ×2 at 0.1432 0.4425 0.3057
Tb ×2 at 0.3928 0.9551 0.5681
Tb ×2 at 0.6406 0.4611 0.8175
O ×2 at 0.7536 0.7983 0.2800
O ×2 at 0.9832 0.3276 0.5336
O ×2 at 0.8960 0.4323 0.3415
O ×2 at 0.2042 0.7195 0.3489
O ×2 at 0.2425 0.8334 0.7882
O ×2 at 0.1253 0.9314 0.5877
O ×2 at 0.1475 0.8754 0.1859
O ×2 at 0.4263 0.2374 0.5967
O ×2 at 0.5126 0.3334 0.0282
O ×2 at 0.3593 0.4364 0.8512
O ×2 at 0.3762 0.3936 0.4299
O ×2 at 0.6775 0.7482 0.8498
O ×2 at 0.3324 0.8493 0.2159
O ×2 at 0.6112 0.8941 0.0890
O ×2 at 0.4923 0.9188 0.6522
O ×2 at 0.0737 0.4782 0.2204
O ×2 at 0.9647 0.2614 0.0974
O ×2 at 0.5596 0.3486 0.4564
O ×2 at 0.4327 0.4963 0.2764
O ×2 at 0.7125 0.4185 0.9092
O ×2 at 0.3278 0.9805 0.4729
O ×2 at 0.1366 0.1690 0.2837
O ×2 at 0.1559 0.3601 0.9743
O ×2 at 0.7927 0.9849 0.9634
Volume 80.4 Å³ per formula unit, formation energy -1407 kJ/mol

---

### Ba2SmV3O11
Space group P2_1/c (No. 14), 68 atoms in the conventional cell
Cell: a = 12.296 Å, b = 7.711 Å, c = 11.040 Å, β = 103.06 °
Ba ×4 at 0.7278 0.7263 0.0570
Ba ×4 at 0.9465 0.2540 0.1113
Sm ×4 at 0.5020 0.4993 0.2901
V ×4 at 0.5947 0.2519 0.0235
V ×4 at 0.8182 0.4817 0.3290
V ×4 at 0.8152 0.0191 0.3284
O ×4 at 0.6843 0.5566 0.2873
O ×4 at 0.3192 0.4468 0.1976
O ×4 at 0.8380 0.2502 0.3343
O ×4 at 0.1214 0.0571 0.0307
O ×4 at 0.1096 0.0618 0.2700
O ×4 at 0.5124 0.2091 0.3753
O ×4 at 0.6128 0.0324 0.0251
O ×4 at 0.7151 0.3592 0.0535
O ×4 at 0.5142 0.2881 0.1327
O ×4 at 0.1254 0.4422 0.2818
O ×4 at 0.1132 0.4366 0.0369
Volume 254.9 Å³ per formula unit, formation energy -4990 kJ/mol

---

### MgFe6O6F6
Space group Pm (No. 6), 19 atoms in the conventional cell
Cell: a = 6.809 Å, b = 3.054 Å, c = 10.697 Å, β = 106.33 °
Mg ×1 at 0.6955 0.0000 0.8277
Fe ×1 at 0.0548 0.5000 0.0362
Fe ×1 at 0.6229 0.5000 0.3313
Fe ×1 at 0.3155 0.5000 0.6820
Fe ×1 at 0.1689 0.0000 0.3259
Fe ×1 at 0.8783 0.0000 0.5888
Fe ×1 at 0.4736 0.0000 0.9992
O ×1 at 0.4509 0.0000 0.3282
O ×1 at 0.1542 0.0000 0.6842
O ×1 at 0.0971 0.5000 0.2160
O ×1 at 0.7488 0.5000 0.5134
O ×1 at 0.4978 0.5000 0.8594
O ×1 at 0.1951 0.0000 0.0061
F ×1 at 0.8174 0.0000 0.0160
F ×1 at 0.2134 0.5000 0.4710
F ×1 at 0.8767 0.5000 0.8280
F ×1 at 0.5691 0.5000 0.1362
F ×1 at 0.8467 0.0000 0.3262
F ×1 at 0.5172 0.0000 0.6529
Volume 213.5 Å³ per formula unit, formation energy -3912 kJ/mol

---

### LuSeClO3
Space group Pnma (No. 62), 24 atoms in the conventional cell
Cell: a = 7.112 Å, b = 6.802 Å, c = 8.633 Å
Lu ×4 at 0.1018 0.2500 0.5399
Se ×4 at 0.2084 0.2500 0.1348
Cl ×4 at 0.4374 0.2500 0.6842
O ×8 at 0.6412 0.9280 0.9314
O ×4 at 0.2467 0.7500 0.8239
Volume 104.4 Å³ per formula unit, formation energy -1323 kJ/mol

---

### Li3Mn5Cr2O12
Space group P1 (No. 1), 22 atoms in the conventional cell
Cell: a = 4.964 Å, b = 5.060 Å, c = 9.997 Å, α = 85.11 °, β = 79.76 °, γ = 61.08 °
Li ×1 at 0.6957 0.1465 0.7216
Li ×1 at 0.1512 0.1506 0.2742
Li ×1 at 0.0800 0.8391 0.4987
Mn ×1 at 0.9142 0.1767 0.0008
Mn ×1 at 0.5762 0.8505 0.0005
Mn ×1 at 0.4263 0.1459 0.4997
Mn ×1 at 0.4841 0.5130 0.2636
Mn ×1 at 0.0047 0.5153 0.7355
Cr ×1 at 0.7505 0.4998 0.4995
Cr ×1 at 0.2421 0.5130 0.0011
O ×1 at 0.8878 0.4716 0.1118
O ×1 at 0.9359 0.8504 0.8973
O ×1 at 0.6354 0.4937 0.8975
O ×1 at 0.7099 0.8320 0.6075
O ×1 at 0.4582 0.8311 0.3920
O ×1 at 0.7643 0.1863 0.3901
O ×1 at 0.2155 0.8496 0.1040
O ×1 at 0.5428 0.1892 0.1040
O ×1 at 0.4063 0.4478 0.6099
O ×1 at 0.2528 0.2059 0.8922
O ×1 at 0.0468 0.1873 0.6092
O ×1 at 0.1481 0.4471 0.3894
Volume 216.3 Å³ per formula unit, formation energy -4505 kJ/mol

---

### Rb4Pd3P3S12
Space group P4_2/mmc (No. 131), 44 atoms in the conventional cell
Cell: a = 11.982 Å, c = 11.828 Å
Rb ×8 at 0.2553 0.2553 0.7500
P ×4 at 0.5000 0.2496 0.0000
P ×2 at 0.0000 0.0000 0.7500
Pd ×2 at 0.5000 0.0000 0.0000
Pd ×2 at 0.5000 0.5000 0.5000
Pd ×2 at 0.0000 0.0000 0.5000
S ×8 at 0.3624 0.1522 0.0000
S ×8 at 0.3582 0.5000 0.6342
S ×8 at 0.0000 0.1330 0.6434
Volume 849.1 Å³ per formula unit, formation energy -1436 kJ/mol